# Crystal structures (calculated, from a machine-learned potential, ±0.07 eV per atom)

KOsN2
Space group P2_1/c (No. 14), 64 atoms in the conventional cell
Cell: a = 6.121 Å, b = 11.940 Å, c = 14.928 Å, β = 90.31 °
K ×4 at 0.7489 0.9995 0.4327
K ×4 at 0.2501 0.4998 0.5685
K ×4 at 0.5420 0.7573 0.3004
K ×4 at 0.0407 0.7565 0.6962
Os ×4 at 0.2507 0.0009 0.3136
Os ×4 at 0.7499 0.4993 0.6797
Os ×4 at 0.0964 0.7572 0.4441
Os ×4 at 0.5964 0.7552 0.5538
N ×4 at 0.7899 0.7449 0.4564
N ×4 at 0.2887 0.7430 0.5421
N ×4 at 0.1823 0.6364 0.3759
N ×4 at 0.6449 0.8947 0.5994
N ×4 at 0.1448 0.8981 0.4015
N ×4 at 0.6828 0.6300 0.6180
N ×4 at 0.5172 0.5284 0.2654
N ×4 at 0.9802 0.0283 0.7663
Volume 68.2 Å³ per formula unit, formation energy 1.28 eV per formula unit

NpH3CPO5
Space group P-1 (No. 2), 22 atoms in the conventional cell
Cell: a = 6.326 Å, b = 6.654 Å, c = 7.066 Å, α = 90.41 °, β = 100.56 °, γ = 97.74 °
Np ×2 at 0.9777 0.1444 0.2467
P ×2 at 0.0781 0.6910 0.2609
H ×2 at 0.4468 0.8336 0.3023
H ×2 at 0.4087 0.6184 0.4457
H ×2 at 0.4029 0.5850 0.1946
C ×2 at 0.3614 0.6804 0.3045
O ×2 at 0.2614 0.2017 0.2958
O ×2 at 0.6945 0.0859 0.1975
O ×2 at 0.0180 0.8193 0.0828
O ×2 at 0.9760 0.1784 0.5775
O ×2 at 0.9488 0.4810 0.2415
Volume 144.8 Å³ per formula unit, formation energy -20.18 eV per formula unit

BaW16P4O56
Space group P-1 (No. 2), 77 atoms in the conventional cell
Cell: a = 7.490 Å, b = 9.328 Å, c = 16.701 Å, α = 81.49 °, β = 77.05 °, γ = 66.35 °
Ba ×1 at 0.0000 0.5000 0.5000
P ×2 at 0.4695 0.2242 0.4363
P ×2 at 0.1295 0.7750 0.5635
W ×2 at 0.8802 0.6892 0.0519
W ×2 at 0.1012 0.5414 0.7425
W ×2 at 0.6215 0.3109 0.9480
W ×2 at 0.1364 0.8495 0.3559
W ×2 at 0.1363 0.0768 0.1487
W ×2 at 0.3610 0.9230 0.8514
W ×2 at 0.5997 0.5428 0.7422
W ×2 at 0.3749 0.1482 0.6423
O ×2 at 0.1002 0.1604 0.6441
O ×2 at 0.6635 0.7571 0.4790
O ×2 at 0.8358 0.0441 0.7392
O ×2 at 0.8998 0.2446 0.5210
O ×1 at 0.5000 0.5000 0.0000
O ×2 at 0.4428 0.9400 0.5894
O ×2 at 0.4030 0.5756 0.1637
O ×2 at 0.3865 0.0436 0.7390
O ×2 at 0.8732 0.0836 0.1699
O ×2 at 0.6512 0.6517 0.6212
O ×2 at 0.8608 0.5759 0.1637
O ×2 at 0.3602 0.7226 0.5565
O ×2 at 0.7316 0.6573 0.3253
O ×2 at 0.6165 0.9141 0.8533
O ×2 at 0.2372 0.1111 0.8968
O ×2 at 0.8708 0.3214 0.9367
O ×2 at 0.9238 0.3497 0.3792
O ×2 at 0.5088 0.7273 0.7861
O ×2 at 0.8795 0.5075 0.7308
O ×2 at 0.3534 0.8031 0.9480
O ×2 at 0.2456 0.8888 0.1031
O ×2 at 0.0235 0.2732 0.2141
O ×2 at 0.2841 0.6558 0.3253
O ×2 at 0.3661 0.8733 0.3881
O ×2 at 0.1037 0.1969 0.0520
O ×2 at 0.6249 0.7022 0.0484
O ×2 at 0.6423 0.4393 0.2790
O ×2 at 0.0261 0.9389 0.5889
O ×1 at 0.0000 0.5000 0.0000
Volume 1039.6 Å³ per formula unit, formation energy -177.85 eV per formula unit

UH4Se2O10
Space group P2_1/c (No. 14), 68 atoms in the conventional cell
Cell: a = 8.272 Å, b = 10.822 Å, c = 11.612 Å, β = 123.91 °
U ×4 at 0.1752 0.3033 0.8106
H ×4 at 0.5461 0.3613 0.7742
H ×4 at 0.3745 0.5081 0.6094
H ×4 at 0.2727 0.6027 0.6532
H ×4 at 0.3555 0.6500 0.5648
Se ×4 at 0.7894 0.4895 0.8008
Se ×4 at 0.2895 0.6292 0.9150
O ×4 at 0.1992 0.3790 0.6858
O ×4 at 0.8929 0.4194 0.7306
O ×4 at 0.3271 0.6538 0.7952
O ×4 at 0.2967 0.4827 0.9550
O ×4 at 0.0790 0.6818 0.8762
O ×4 at 0.6942 0.6167 0.7068
O ×4 at 0.1515 0.2358 0.9390
O ×4 at 0.4530 0.7028 0.0588
O ×4 at 0.5605 0.4113 0.7106
O ×4 at 0.2853 0.5807 0.5741
Volume 215.7 Å³ per formula unit, formation energy -25.14 eV per formula unit

GdTmCd2
Space group Fm-3m (No. 225), 16 atoms in the conventional cell
Cell: a = 7.396 Å
Gd ×4 at 0.0000 0.5000 0.5000
Tm ×4 at 0.0000 0.5000 0.0000
Cd ×8 at 0.2500 0.2500 0.2500
Volume 101.1 Å³ per formula unit, formation energy -1.39 eV per formula unit

Tb5Si3
Space group P6_3/mcm (No. 193), 16 atoms in the conventional cell
Cell: a = 8.447 Å, c = 6.323 Å
Tb ×6 at 0.0000 0.7523 0.7500
Tb ×4 at 0.3333 0.6667 0.5000
Si ×6 at 0.3927 0.0000 0.7500
Volume 195.3 Å³ per formula unit, formation energy -5.91 eV per formula unit

Li4Mn4Fe3Ti2O18
Space group Pmc2_1 (No. 26), 62 atoms in the conventional cell
Cell: a = 2.863 Å, b = 9.077 Å, c = 24.013 Å
Li ×2 at 0.0000 0.9281 0.9932
Li ×2 at 0.0000 0.8733 0.2036
Li ×2 at 0.0000 0.4304 0.5059
Li ×2 at 0.0000 0.4114 0.3036
Ti ×2 at 0.0000 0.7031 0.1044
Ti ×2 at 0.0000 0.2248 0.3945
Mn ×2 at 0.0000 0.7154 0.3084
Mn ×2 at 0.5000 0.9400 0.5872
Mn ×2 at 0.0000 0.1869 0.1830
Mn ×2 at 0.5000 0.4155 0.9179
Fe ×2 at 0.0000 0.7483 0.5041
Fe ×2 at 0.5000 0.9429 0.8048
Fe ×2 at 0.5000 0.4654 0.6919
O ×2 at 0.0000 0.7228 0.4208
O ×2 at 0.0000 0.7992 0.5962
O ×2 at 0.5000 0.8191 0.9439
O ×2 at 0.5000 0.7542 0.1599
O ×2 at 0.5000 0.9490 0.6650
O ×2 at 0.0000 0.8947 0.7521
O ×2 at 0.5000 0.9001 0.5099
O ×2 at 0.5000 0.8400 0.2831
O ×2 at 0.0000 0.9615 0.8591
O ×2 at 0.0000 0.9282 0.0786
O ×2 at 0.5000 0.3246 0.5534
O ×2 at 0.5000 0.2800 0.3402
O ×2 at 0.5000 0.4019 0.8402
O ×2 at 0.0000 0.4364 0.7448
O ×2 at 0.5000 0.4016 0.9984
O ×2 at 0.5000 0.3122 0.1970
O ×2 at 0.0000 0.4816 0.6343
O ×2 at 0.0000 0.4454 0.4207
Volume 312.0 Å³ per formula unit, formation energy -67.17 eV per formula unit

Fe7Co
Space group Im-3m (No. 229), 16 atoms in the conventional cell
Cell: a = 5.684 Å
Fe ×6 at 0.0000 0.5000 0.5000
Fe ×8 at 0.2500 0.2500 0.7500
Co ×2 at 0.0000 0.0000 0.0000
Volume 91.8 Å³ per formula unit, formation energy -0.28 eV per formula unit